Relaxed crystal structure (computed, machine-learned potential, ±0.03 eV per atom)

### Mg149Br
Space group P-6m2 (No. 187), 150 atoms in the conventional cell
Cell: a = 15.903 Å, c = 15.572 Å
Mg ×6 at 0.2043 0.0012 0.0000; neighbours 7 Mg at 3.15–3.17 Å, 1 Br at 3.24 Å
Mg ×3 at 0.4007 0.2003 0.0000; neighbours 12 Mg at 3.15–3.20 Å
Mg ×3 at 0.6002 0.2004 0.0000; neighbours 12 Mg at 3.17 Å
Mg ×3 at 0.1997 0.3994 0.0000; neighbours 12 Mg at 3.16–3.19 Å
Mg ×6 at 0.4013 0.4018 0.0000; neighbours 12 Mg at 3.13–3.20 Å
Mg ×3 at 0.2003 0.6001 0.0000; neighbours 12 Mg at 3.17–3.19 Å
Mg ×2 at 0.6667 0.3333 0.1665; neighbours 12 Mg at 3.17 Å
Mg ×12 at 0.4663 0.1331 0.1664; neighbours 12 Mg at 3.17–3.19 Å
Mg ×6 at 0.2665 0.5330 0.1664; neighbours 12 Mg at 3.18 Å
Mg ×12 at 0.2668 0.3333 0.1665; neighbours 12 Mg at 3.15–3.19 Å
Mg ×6 at 0.8672 0.1328 0.1667; neighbours 12 Mg at 3.17–3.19 Å
Mg ×6 at 0.4666 0.5334 0.1671; neighbours 12 Mg at 3.17–3.19 Å
Mg ×6 at 0.0678 0.1356 0.1699; neighbours 7 Mg at 3.14–3.17 Å, 1 Br at 3.24 Å
Mg ×2 at 0.0000 0.0000 0.3319; neighbours 12 Mg at 3.14–3.20 Å
Mg ×6 at 0.8000 0.2000 0.3329; neighbours 12 Mg at 3.17 Å
Mg ×6 at 0.6000 0.2001 0.3330; neighbours 12 Mg at 3.18 Å
Mg ×6 at 0.1998 0.3996 0.3330; neighbours 12 Mg at 3.17–3.19 Å
Mg ×6 at 0.1999 0.6000 0.3330; neighbours 12 Mg at 3.17–3.19 Å
Mg ×12 at 0.4001 0.9999 0.3335; neighbours 12 Mg at 3.17 Å
Mg ×12 at 0.7993 0.0001 0.3347; neighbours 12 Mg at 3.15–3.19 Å
Mg ×3 at 0.0665 0.1331 0.5000; neighbours 12 Mg at 3.17–3.20 Å
Mg ×3 at 0.2672 0.1336 0.5000; neighbours 12 Mg at 3.16–3.19 Å
Mg ×6 at 0.4667 0.1334 0.5000; neighbours 12 Mg at 3.17 Å
Mg ×1 at 0.6667 0.3333 0.5000; neighbours 12 Mg at 3.18 Å
Mg ×6 at 0.0668 0.3338 0.5000; neighbours 12 Mg at 3.16–3.19 Å
Mg ×3 at 0.0667 0.5334 0.5000; neighbours 12 Mg at 3.17 Å
Mg ×3 at 0.2667 0.5335 0.5000; neighbours 12 Mg at 3.18 Å
Br ×1 at 0.0000 0.0000 0.0000; neighbours 12 Mg at 3.24 Å
Volume 3410.6 Å³ per formula unit, formation energy −0.33 eV per formula unit

* * *

Mixtures of solids and their lowest-energy products at 0 K

MgBr2 + CdBr2: no products of lower energy found
GaBr3 + WBr6: no products of lower energy found
Er2Te3 + PtTe2: no products of lower energy found

* * *

Reactions of solids, 0 K

MgBr2 + CdCl2 = MgCl2 + CdBr2   -0.44 ± 0.04 eV
2 NaBr + BeF2 = 2 NaF + BeBr2   2.47 ± 0.05 eV
3 LiCl + GaN = Li3N + GaCl3   6.97 ± 0.3 eV

* * *

Mixtures of solids and their lowest-energy products at 0 K

MgBr2 + RhBr3: no products of lower energy found
SnF4 + 2 Mn → Sn + 2 MnF2   -116 ± 3 kcal/mol
CsF + Mn: no products of lower energy found
Nd2Te3 + 2 Pr → Nd + NdTe + 2 PrTe   -36 ± 6 kcal/mol

* * *

Reactions of solids, 0 K

3 MgBr2 + Ga2Se3 -> 3 MgSe + 2 GaBr3
Formation energies (kJ/mol): MgBr2 -512; Ga2Se3 -358; MgSe -294; GaBr3 -373.
ΔE = 3×(-294) + 2×(-373) − 3×(-512) − 1×(-358) = 266 ± 40 kJ/mol

2 NdF3 + Lu2Se3 -> Nd2Se3 + 2 LuF3
Formation energies (kJ/mol): NdF3 -1699.1; Lu2Se3 -1022.5; Nd2Se3 -1063.9; LuF3 -1683.2.
ΔE = 1×(-1063.9) + 2×(-1683.2) − 2×(-1699.1) − 1×(-1022.5) ≈ -10 ± 40 kJ/mol

* * *

Median bond lengths in relaxed crystals

bond       neighbours  average length, median (Å)  average length, middle 80% (Å)  crystals  example
Mg(II)–Br  6           2.65                        2.65–2.66                       5         Li2MgBr4